## Relaxed crystal structures (computed, ±0.07 eV per atom)

CrH14N4Cl3O
Space group Pnma (No. 62), 92 atoms in the conventional cell
Cell: a = 12.987 Å, b = 10.508 Å, c = 6.613 Å
Cr ×4 at 0.5915 0.7500 0.8190; neighbours 1 O at 2.04 Å, 4 N at 2.06–2.07 Å, 1 Cl at 2.31 Å
H ×8 at 0.6880 0.8247 0.1361; neighbours 1 O at 0.98 Å
H ×4 at 0.7818 0.7500 0.6928; neighbours 1 N at 1.02 Å
H ×8 at 0.7126 0.6719 0.5279; neighbours 1 N at 1.02 Å
H ×4 at 0.5188 0.7500 0.4391; neighbours 1 N at 1.02 Å
H ×8 at 0.4411 0.6721 0.5901; neighbours 1 N at 1.02 Å
H ×8 at 0.5231 0.9838 0.7812; neighbours 1 N at 1.02 Å
H ×8 at 0.6128 0.9838 0.9548; neighbours 1 N at 1.02 Å
H ×8 at 0.6449 0.9841 0.7164; neighbours 1 N at 1.02 Å
N ×8 at 0.5936 0.9471 0.8169; neighbours 3 H at 1.02 Å, 1 Cr at 2.07 Å
N ×4 at 0.7130 0.7500 0.6199; neighbours 3 H at 1.02 Å, 1 Cr at 2.06 Å
N ×4 at 0.4880 0.7500 0.5809; neighbours 3 H at 1.02 Å, 1 Cr at 2.07 Å
Cl ×4 at 0.4570 0.7500 0.0481; neighbours 1 Cr at 2.31 Å
Cl ×8 at 0.8465 0.0145 0.8138
O ×4 at 0.6964 0.7500 0.0477; neighbours 2 H at 0.98 Å, 1 Cr at 2.04 Å
Volume 225.6 Å³ per formula unit, formation energy -16.73 eV per formula unit

Ca4Mn3AlO10
Space group Pm (No. 6), 36 atoms in the conventional cell
Cell: a = 7.437 Å, b = 7.510 Å, c = 7.700 Å, β = 92.14 °
Ca ×2 at 0.7804 0.7367 0.7135; neighbours 9 O at 2.34–3.08 Å
Ca ×2 at 0.2622 0.7324 0.7664; neighbours 8 O at 2.26–2.86 Å
Ca ×2 at 0.7354 0.7313 0.2659; neighbours 9 O at 2.33–2.99 Å
Ca ×2 at 0.2667 0.7369 0.2269; neighbours 8 O at 2.30–2.90 Å
Mn ×1 at 0.0193 0.5000 0.0031; neighbours 6 O at 1.88–2.27 Å
Mn ×1 at 0.5186 0.5000 0.0051; neighbours 6 O at 1.85–2.27 Å
Mn ×1 at 0.0098 0.0000 0.4564; neighbours 5 O at 1.91–2.01 Å
Mn ×1 at 0.4828 0.0000 0.5082; neighbours 5 O at 1.88–2.04 Å
Mn ×1 at 0.0218 0.5000 0.5003; neighbours 5 O at 1.90–1.93 Å
Mn ×1 at 0.5046 0.5000 0.5010; neighbours 5 O at 1.88–1.94 Å
Al ×1 at 0.9581 0.0000 0.0105; neighbours 4 O at 1.73–1.76 Å
Al ×1 at 0.5409 0.0000 0.9494; neighbours 4 O at 1.74–1.77 Å
O ×1 at 0.7707 0.5000 0.0392; neighbours 2 Mn at 1.88 Å, 4 Ca at 2.48–3.08 Å
O ×1 at 0.2704 0.5000 0.9784; neighbours 2 Mn at 1.85–1.88 Å, 4 Ca at 2.39–2.61 Å
O ×1 at 0.7507 0.0000 0.5236; neighbours 2 Mn at 1.99–2.01 Å, 4 Ca at 2.46–2.83 Å
O ×1 at 0.2502 0.0000 0.3772; neighbours 2 Mn at 1.91–1.97 Å, 2 Ca at 2.30 Å
O ×1 at 0.7634 0.5000 0.4792; neighbours 2 Mn at 1.92–1.94 Å, 4 Ca at 2.39–2.53 Å
O ×1 at 0.7619 0.0000 0.8753; neighbours 2 Al at 1.76 Å, 2 Ca at 2.34 Å
O ×1 at 0.4009 0.0000 0.7588; neighbours 1 Al at 1.77 Å, 1 Mn at 2.04 Å, 2 Ca at 2.26 Å
O ×1 at 0.0036 0.5000 0.7495; neighbours 2 Mn at 1.93–1.95 Å, 4 Ca at 2.44–2.60 Å
O ×1 at 0.5233 0.5000 0.7519; neighbours 2 Mn at 1.93–1.95 Å, 4 Ca at 2.62–2.64 Å
O ×1 at 0.8835 0.0000 0.2209; neighbours 1 Al at 1.73 Å, 1 Mn at 2.01 Å, 2 Ca at 2.33 Å
O ×1 at 0.0615 0.5000 0.2586; neighbours 2 Mn at 1.90–1.98 Å, 4 Ca at 2.36–2.99 Å
O ×1 at 0.4813 0.5000 0.2575; neighbours 2 Mn at 1.88–1.97 Å, 4 Ca at 2.40–2.57 Å
O ×2 at 0.0633 0.7971 0.9759; neighbours 1 Al at 1.74 Å, 1 Mn at 2.27 Å, 3 Ca at 2.28–2.90 Å
O ×2 at 0.5074 0.7981 0.0545; neighbours 1 Al at 1.74 Å, 1 Mn at 2.27 Å, 3 Ca at 2.31–2.86 Å
O ×2 at 0.0380 0.7544 0.5231; neighbours 2 Mn at 1.92 Å, 4 Ca at 2.46–2.95 Å
O ×2 at 0.4828 0.7497 0.4966; neighbours 2 Mn at 1.88 Å, 4 Ca at 2.58–2.72 Å
Volume 214.9 Å³ per formula unit, formation energy -50.20 eV per formula unit

PrZr3F15
Space group C2/c (No. 15), 76 atoms in the conventional cell
Cell: a = 10.603 Å, b = 12.439 Å, c = 8.172 Å, β = 106.39 °
Pr ×4 at 0.0000 0.1776 0.2500; neighbours 8 F at 2.31–2.37 Å
Zr ×4 at 0.0000 0.7571 0.2500; neighbours 6 F at 1.98–2.05 Å
Zr ×8 at 0.2079 0.5294 0.8265; neighbours 8 F at 2.01–2.39 Å
F ×8 at 0.8356 0.4854 0.4426; neighbours 2 Zr at 2.12 Å
F ×8 at 0.3660 0.5652 0.3557; neighbours 1 Zr at 2.01 Å, 1 Pr at 2.33 Å
F ×8 at 0.1564 0.6852 0.8144; neighbours 1 Zr at 2.01 Å, 1 Pr at 2.33 Å
F ×4 at 0.0000 0.4695 0.2500; neighbours 2 Zr at 2.11 Å
F ×8 at 0.3463 0.4019 0.5245; neighbours 1 Zr at 2.04 Å, 1 Pr at 2.31 Å
F ×8 at 0.0224 0.7412 0.4974; neighbours 1 Zr at 1.98 Å, 1 Pr at 2.37 Å
F ×8 at 0.6387 0.3699 0.2777; neighbours 2 Zr at 2.00–2.39 Å
F ×8 at 0.1380 0.6372 0.2832; neighbours 2 Zr at 2.05–2.20 Å
Volume 258.5 Å³ per formula unit, formation energy -76.91 eV per formula unit

U4PdGa12
Space group Im-3m (No. 229), 34 atoms in the conventional cell
Cell: a = 8.559 Å
U ×8 at 0.2500 0.2500 0.2500; neighbours 12 Ga at 3.03–3.05 Å, 2 Pd at 3.71 Å, 6 U at 4.28 Å
Ga ×12 at 0.5000 0.0000 0.7500; neighbours 8 Ga at 2.77–3.03 Å, 4 U at 3.03 Å
Ga ×12 at 0.2057 0.5000 0.5000; neighbours 1 Pd at 2.52 Å, 4 Ga at 2.77 Å, 4 U at 3.05 Å
Pd ×2 at 0.0000 0.0000 0.0000; neighbours 6 Ga at 2.52 Å, 8 U at 3.71 Å
Volume 313.5 Å³ per formula unit, formation energy -8.55 eV per formula unit

Na3V3H6O7
Space group P1 (No. 1), 19 atoms in the conventional cell
Cell: a = 3.960 Å, b = 5.544 Å, c = 10.146 Å, α = 103.04 °, β = 92.50 °, γ = 109.86 °
Na ×1 at 0.4399 0.4706 0.7282; neighbours 7 O at 2.35–3.04 Å
Na ×1 at 0.9105 0.3924 0.8951; neighbours 4 O at 2.08–2.40 Å
Na ×1 at 0.1855 0.8389 0.3346; neighbours 5 O at 2.22–2.42 Å
V ×1 at 0.2114 0.9618 0.9571; neighbours 3 O at 1.86–2.04 Å, 3 V at 2.54–2.65 Å
V ×1 at 0.7597 0.0324 0.1346; neighbours 3 O at 1.98–2.01 Å, 3 V at 2.62–2.84 Å
V ×1 at 0.4558 0.4228 0.1191; neighbours 3 O at 1.81–1.96 Å, 2 V at 2.54–2.84 Å
H ×1 at 0.4716 0.9449 0.7224; neighbours 1 O at 0.99 Å
H ×1 at 0.1003 0.3252 0.4534; neighbours 1 O at 0.97 Å
H ×1 at 0.8238 0.7911 0.5262; neighbours 1 O at 0.97 Å
H ×1 at 0.8601 0.9576 0.7358; neighbours 1 O at 0.98 Å
H ×1 at 0.5049 0.3811 0.4751; neighbours 1 O at 0.98 Å
H ×1 at 0.0050 0.6739 0.6170; neighbours 1 O at 1.01 Å
O ×1 at 0.0759 0.7271 0.7827; neighbours 1 V at 1.88 Å, 3 Na at 2.32–2.40 Å
O ×1 at 0.6320 0.7512 0.2346; neighbours 2 V at 1.81–1.98 Å, 2 Na at 2.22 Å
O ×1 at 0.3695 0.2995 0.9277; neighbours 2 V at 1.86–1.88 Å, 3 Na at 2.08–2.41 Å
O ×1 at 0.2863 0.0795 0.1653; neighbours 4 V at 1.96–2.04 Å, 1 Na at 2.37 Å
O ×1 at 0.7058 0.0329 0.6928; neighbours 2 H at 0.98 Å, 4 Na at 2.40–3.04 Å
O ×1 at 0.2725 0.2618 0.4906; neighbours 2 H at 0.97 Å, 2 Na at 2.38–2.42 Å
O ×1 at 0.9296 0.6552 0.5180; neighbours 2 H at 0.97–1.01 Å, 1 Na at 2.42 Å
Volume 202.3 Å³ per formula unit, formation energy -25.08 eV per formula unit

MoN2S2Cl5
Space group P-1 (No. 2), 20 atoms in the conventional cell
Cell: a = 6.682 Å, b = 7.329 Å, c = 9.454 Å, α = 76.63 °, β = 81.18 °, γ = 88.49 °
Mo ×2 at 0.2055 0.1507 0.2387; neighbours 2 N at 1.75–2.29 Å, 4 Cl at 2.30–2.35 Å
S ×2 at 0.9794 0.5922 0.0907; neighbours 2 N at 1.64 Å, 1 S at 2.40 Å
S ×2 at 0.3978 0.7956 0.4663; neighbours 1 N at 1.59 Å, 1 Cl at 2.03 Å
N ×2 at 0.6908 0.0320 0.6403; neighbours 1 S at 1.59 Å, 1 Mo at 1.75 Å
N ×2 at 0.0657 0.3837 0.0786; neighbours 2 S at 1.64 Å, 1 Mo at 2.29 Å
Cl ×2 at 0.8927 0.6396 0.6148; neighbours 1 Mo at 2.32 Å
Cl ×2 at 0.5288 0.6484 0.3198; neighbours 1 S at 2.03 Å
Cl ×2 at 0.2452 0.0301 0.0324; neighbours 1 Mo at 2.30 Å
Cl ×2 at 0.4892 0.6845 0.8489; neighbours 1 Mo at 2.34 Å
Cl ×2 at 0.1225 0.9815 0.6958; neighbours 1 Mo at 2.35 Å
Volume 222.5 Å³ per formula unit, formation energy -3.25 eV per formula unit

SrMg6B
Space group Amm2 (No. 38), 16 atoms in the conventional cell
Cell: a = 4.582 Å, b = 5.895 Å, c = 14.009 Å
Sr ×2 at 0.5000 0.0000 0.2016; neighbours 14 Mg at 3.25–3.98 Å, 2 B at 3.39 Å, 2 Sr at 4.58 Å
Mg ×4 at 0.5000 0.2567 0.4441; neighbours 1 B at 2.45 Å, 8 Mg at 2.87–3.38 Å, 2 Sr at 3.72–3.88 Å
Mg ×4 at 0.0000 0.7334 0.0813; neighbours 2 B at 2.67 Å, 6 Mg at 2.75–3.35 Å, 2 Sr at 3.25 Å
Mg ×2 at 0.0000 0.0000 0.3671; neighbours 8 Mg at 2.95–3.30 Å, 2 Sr at 3.26 Å
Mg ×2 at 0.0000 0.5000 0.2992; neighbours 8 Mg at 3.10–3.38 Å, 4 Sr at 3.98 Å
B ×2 at 0.5000 0.5000 0.0819; neighbours 6 Mg at 2.45–2.67 Å, 2 Sr at 3.39 Å
Volume 189.2 Å³ per formula unit, formation energy 2.19 eV per formula unit

Ce8Pd24Sn
Space group Pm-3m (No. 221), 33 atoms in the conventional cell
Cell: a = 8.410 Å
Ce ×8 at 0.2503 0.2503 0.2503; neighbours 12 Pd at 2.97–3.02 Å, 1 Sn at 3.65 Å, 6 Ce at 4.20 Å
Sn ×1 at 0.0000 0.0000 0.0000; neighbours 6 Pd at 2.63 Å, 8 Ce at 3.65 Å
Pd ×12 at 0.2668 0.5000 0.0000; neighbours 8 Pd at 2.74–3.17 Å, 4 Ce at 2.98 Å
Pd ×6 at 0.2554 0.5000 0.5000; neighbours 8 Pd at 2.91 Å, 4 Ce at 2.97 Å
Pd ×6 at 0.3128 0.0000 0.0000; neighbours 1 Sn at 2.63 Å, 5 Pd at 2.74–3.15 Å, 4 Ce at 3.02 Å
Volume 594.9 Å³ per formula unit, formation energy -29.58 eV per formula unit


## Relaxed crystal structure (±0.7 kcal/mol per atom)

BaGeO3
Space group P1 (No. 1), 30 atoms in the conventional cell
Cell: a = 8.210 Å, b = 8.423 Å, c = 9.454 Å, α = 103.36 °, β = 100.02 °, γ = 116.29 °
Ba ×1 at 0.1190 0.1326 0.7240
Ba ×1 at 0.9257 0.3868 0.0126
Ba ×1 at 0.1195 0.8055 0.3230
Ba ×1 at 0.3618 0.9180 0.9999
Ba ×1 at 0.5314 0.6799 0.2191
Ba ×1 at 0.6068 0.3542 0.4396
Ge ×1 at 0.7732 0.6563 0.8776
Ge ×1 at 0.1837 0.2136 0.1600
Ge ×1 at 0.5429 0.1778 0.7215
Ge ×1 at 0.2937 0.4551 0.5315
Ge ×1 at 0.8714 0.2251 0.3051
Ge ×1 at 0.6133 0.8290 0.6535
O ×1 at 0.8654 0.4228 0.2817
O ×1 at 0.2328 0.6842 0.1313
O ×1 at 0.9889 0.7516 0.8298
O ×1 at 0.6997 0.0787 0.7232
O ×1 at 0.3097 0.4256 0.3327
O ×1 at 0.3706 0.0992 0.5515
O ×1 at 0.7901 0.6559 0.0596
O ×1 at 0.3616 0.7130 0.5698
O ×1 at 0.2881 0.0922 0.2178
O ×1 at 0.7382 0.7844 0.5365
O ×1 at 0.0617 0.9576 0.9059
O ×1 at 0.4635 0.1719 0.8747
O ×1 at 0.6461 0.0525 0.2869
O ×1 at 0.6388 0.7580 0.8177
O ×1 at 0.2155 0.3136 0.0195
O ×1 at 0.7097 0.4221 0.7523
O ×1 at 0.0341 0.3010 0.4891
O ×1 at 0.9411 0.1280 0.1561
Volume 90.2 Å³ per formula unit, formation energy -267 kcal/mol